Crystal structures (computed, ±0.03 eV per atom)

MgGeO3
Space group Amm2 (No. 38), 10 atoms in the conventional cell
Cell: a = 3.164 Å, b = 3.712 Å, c = 9.549 Å
Mg ×2 at 0.0000 0.0000 0.3396
Ge ×2 at 0.5000 0.5000 0.5301
O ×2 at 0.5000 0.5000 0.7097
O ×2 at 0.5000 0.0000 0.4909
O ×2 at 0.0000 0.5000 0.4292
Volume 56.1 Å³ per formula unit, formation energy -11.99 eV per formula unit

MgGe3P2S4O24
Space group P1 (No. 1), 102 atoms in the conventional cell
Cell: a = 8.043 Å, b = 8.057 Å, c = 21.262 Å, α = 90.05 °, β = 90.14 °, γ = 119.94 °
Mg: neighbours 6 O at 1.92–2.10 Å
Ge: neighbours 6 O at 1.77–2.02 Å
P: neighbours 4 O at 1.47–1.55 Å
S: neighbours 4 O at 1.42–1.52 Å
O: neighbours 0 to 1 S at 1.42–1.52 Å, 0 to 1 Mg at 1.92–2.10 Å, 0 to 1 Ge at 1.77–2.02 Å, 0 to 1 P at 1.47–1.55 Å
Volume 398.0 Å³ per formula unit, formation energy -64.72 eV per formula unit

Mg3Sn2Ge3O12
Space group P1 (No. 1), 80 atoms in the conventional cell
Cell: a = 9.920 Å, b = 10.869 Å, c = 11.029 Å, α = 110.63 °, β = 107.40 °, γ = 107.98 °
Mg: neighbours 4 to 6 O at 1.95–2.57 Å
Sn: neighbours 5 to 6 O at 2.00–2.90 Å
Ge: neighbours 4 to 6 O at 1.73–2.08 Å
O: neighbours 1 to 2 Ge at 1.73–2.08 Å, 0 to 2 Mg at 1.95–2.57 Å, 0 to 2 Sn at 2.00–2.90 Å
Volume 235.3 Å³ per formula unit, formation energy -43.65 eV per formula unit

Sr2MgGe2O7
Space group P-42_1m (No. 113), 24 atoms in the conventional cell
Cell: a = 8.141 Å, c = 5.295 Å
Sr ×4 at 0.3348 0.8348 0.9920
Mg ×2 at 0.0000 0.0000 0.5000
Ge ×4 at 0.1425 0.6425 0.5511
O ×2 at 0.0000 0.5000 0.6835
O ×8 at 0.0815 0.8215 0.7052
O ×4 at 0.3618 0.1382 0.7736
Volume 175.5 Å³ per formula unit, formation energy -33.16 eV per formula unit
Same arrangement of atoms: Be2Dy2SiO7, Be2Eu2SiO7, Ca2ZnSi2O7, Be2Ho2SiO7